## Crystal structures (computed, from a machine-learned potential, ±0.05 eV per atom)

CsCaI3
Space group P4mm (No. 99), 5 atoms in the conventional cell
Cell: a = 6.081 Å, c = 6.083 Å
Cs ×1 at 0.0000 0.0000 0.9909; neighbours 12 I at 4.28–4.32 Å
Ca ×1 at 0.5000 0.5000 0.4870; neighbours 6 I at 3.04 Å
I ×2 at 0.5000 0.0000 0.4865; neighbours 2 Ca at 3.04 Å, 4 Cs at 4.28–4.32 Å
I ×1 at 0.5000 0.5000 0.9869; neighbours 2 Ca at 3.04 Å, 4 Cs at 4.30 Å
Volume 224.9 Å³ per formula unit, formation energy -9.15 eV per formula unit

CsCaMg6
Space group Amm2 (No. 38), 16 atoms in the conventional cell
Cell: a = 5.542 Å, b = 7.526 Å, c = 11.771 Å
Cs ×2 at 0.0000 0.5000 0.1249; neighbours 12 Mg at 3.35–4.20 Å, 2 Ca at 3.69 Å, 2 Cs at 5.54 Å
Ca ×2 at 0.5000 0.5000 0.3325; neighbours 10 Mg at 3.31–3.77 Å, 2 Cs at 3.69 Å
Mg ×4 at 0.5000 0.8010 0.0895; neighbours 6 Mg at 3.00–3.50 Å, 2 Ca at 3.38–3.65 Å, 2 Cs at 3.60 Å
Mg ×2 at 0.5000 0.5000 0.8562; neighbours 4 Mg at 3.39–3.48 Å, 2 Ca at 3.77 Å, 2 Cs at 4.20 Å
Mg ×4 at 0.0000 0.7897 0.9085; neighbours 4 Mg at 3.17–3.50 Å, 2 Ca at 3.31 Å, 2 Cs at 3.35–3.70 Å
Mg ×2 at 0.0000 0.5000 0.6906; neighbours 8 Mg at 3.37–3.39 Å, 2 Cs at 3.84 Å
Volume 245.5 Å³ per formula unit, formation energy 1.96 eV per formula unit

CsCaMg6
Space group P2_1 (No. 4), 16 atoms in the conventional cell
Cell: a = 3.479 Å, b = 16.421 Å, c = 8.467 Å, β = 90.11 °
Cs ×2 at 0.4915 0.7624 0.2756; neighbours 2 Cs at 3.48 Å, 10 Mg at 3.69–4.05 Å, 3 Ca at 3.81–5.18 Å
Ca ×2 at 0.4979 0.8703 0.8766; neighbours 9 Mg at 3.40–3.94 Å, 2 Ca at 3.48 Å, 3 Cs at 3.81–5.18 Å
Mg ×2 at 0.5027 0.6315 0.9219; neighbours 9 Mg at 3.08–3.48 Å, 1 Cs at 3.69 Å, 1 Ca at 3.94 Å
Mg ×2 at 0.5026 0.5702 0.5485; neighbours 11 Mg at 3.15–3.48 Å, 1 Cs at 3.91 Å
Mg ×2 at 0.9955 0.9174 0.5441; neighbours 7 Mg at 3.06–3.48 Å, 2 Ca at 3.40 Å, 2 Cs at 3.83 Å
Mg ×2 at 0.9964 0.9788 0.1780; neighbours 8 Mg at 3.16–3.48 Å, 2 Ca at 3.56 Å, 2 Cs at 4.03–4.05 Å
Mg ×2 at 0.9996 0.7223 0.6777; neighbours 7 Mg at 3.08–3.48 Å, 2 Ca at 3.43 Å, 2 Cs at 3.87–3.89 Å
Mg ×2 at 0.0013 0.5473 0.1961; neighbours 8 Mg at 3.06–3.48 Å, 2 Ca at 3.44 Å, 2 Cs at 3.98–4.01 Å
Volume 241.9 Å³ per formula unit, formation energy 0.94 eV per formula unit

CsCaMg14
Space group Cm (No. 8), 32 atoms in the conventional cell
Cell: a = 11.399 Å, b = 6.588 Å, c = 11.230 Å, β = 95.10 °
Cs ×2 at 0.9255 0.0000 0.0981; neighbours 2 Ca at 3.30 Å, 11 Mg at 3.37–3.83 Å
Ca ×2 at 0.9236 0.5000 0.1094; neighbours 2 Cs at 3.30 Å, 11 Mg at 3.32–3.70 Å
Mg ×2 at 0.8003 0.5000 0.6092; neighbours 11 Mg at 3.03–3.37 Å
Mg ×2 at 0.8005 0.0000 0.6113; neighbours 11 Mg at 3.07–3.38 Å
Mg ×4 at 0.6812 0.7492 0.1665; neighbours 5 Mg at 3.12–3.30 Å, 2 Ca at 3.32–3.38 Å, 2 Cs at 3.37 Å
Mg ×4 at 0.5597 0.7517 0.6278; neighbours 12 Mg at 3.05–3.46 Å
Mg ×4 at 0.3691 0.7552 0.3886; neighbours 10 Mg at 3.11–3.37 Å, 1 Ca at 3.63 Å, 1 Cs at 3.78 Å
Mg ×4 at 0.3944 0.7582 0.8265; neighbours 8 Mg at 3.03–3.46 Å, 1 Cs at 3.48 Å, 1 Ca at 3.54 Å
Mg ×2 at 0.6154 0.5000 0.3956; neighbours 11 Mg at 3.05–3.32 Å, 1 Cs at 3.82 Å
Mg ×2 at 0.6656 0.5000 0.8854; neighbours 6 Mg at 3.18–3.46 Å, 1 Ca at 3.70 Å, 1 Cs at 3.79 Å
Mg ×2 at 0.6124 0.0000 0.3853; neighbours 11 Mg at 3.12–3.37 Å, 1 Ca at 3.61 Å
Mg ×2 at 0.6423 0.0000 0.8870; neighbours 8 Mg at 3.26–3.46 Å, 1 Ca at 3.68 Å, 1 Cs at 3.83 Å
Volume 420.0 Å³ per formula unit, formation energy 2.42 eV per formula unit

CsCaMg14
Space group P-6m2 (No. 187), 16 atoms in the conventional cell
Cell: a = 6.764 Å, c = 10.703 Å
Cs ×1 at 0.0000 0.0000 0.5000; neighbours 18 Mg at 3.38–4.71 Å
Ca ×1 at 0.0000 0.0000 0.0000; neighbours 12 Mg at 3.30–3.38 Å
Mg ×3 at 0.0024 0.5012 0.0000; neighbours 10 Mg at 3.18–3.41 Å, 2 Ca at 3.38 Å
Mg ×3 at 0.0097 0.5048 0.5000; neighbours 10 Mg at 3.28–3.48 Å, 2 Cs at 3.38 Å
Mg ×6 at 0.1773 0.8227 0.2395; neighbours 8 Mg at 3.17–3.39 Å, 1 Ca at 3.30 Å, 1 Cs at 3.48 Å
Mg ×2 at 0.6667 0.3333 0.2536; neighbours 12 Mg at 3.32–3.39 Å, 3 Cs at 4.71 Å
Volume 424.1 Å³ per formula unit, formation energy 2.55 eV per formula unit

CsCaN3O6
Space group R3 (No. 146), 33 atoms in the conventional cell
Cell: a = 7.755 Å, c = 9.545 Å
Cs ×3 at 0.6667 0.3333 0.3325; neighbours 12 O at 3.14–3.39 Å
Ca ×3 at 0.6667 0.3333 0.8682; neighbours 6 O at 2.49–2.54 Å
N ×9 at 0.7921 0.1743 0.6874; neighbours 2 O at 1.25 Å
O ×9 at 0.0291 0.4387 0.9144; neighbours 1 N at 1.25 Å, 1 Ca at 2.54 Å, 2 Cs at 3.19–3.39 Å
O ×9 at 0.6591 0.0993 0.0497; neighbours 1 N at 1.26 Å, 1 Ca at 2.49 Å, 2 Cs at 3.14–3.24 Å
Volume 165.7 Å³ per formula unit, formation energy -12.30 eV per formula unit

CsCa10P7O28
Space group R3c (No. 161), 276 atoms in the conventional cell
Cell: a = 10.532 Å, c = 37.000 Å
Cs ×6 at 0.3333 0.6667 0.0002; neighbours 15 O at 2.86–3.95 Å, 1 P at 3.33 Å
Ca ×6 at 0.0000 0.0000 0.0135; neighbours 6 O at 2.29 Å
Ca ×18 at 0.8576 0.1320 0.0821; neighbours 8 O at 2.32–2.95 Å
Ca ×18 at 0.4863 0.9414 0.1121; neighbours 8 O at 2.33–2.82 Å
Ca ×18 at 0.5265 0.0739 0.0207; neighbours 9 O at 2.38–2.96 Å
P ×6 at 0.6667 0.3333 0.0768; neighbours 4 O at 1.54 Å, 1 Cs at 3.33 Å
P ×18 at 0.6781 0.8201 0.1475; neighbours 4 O at 1.53 Å
P ×18 at 0.6570 0.8109 0.0455; neighbours 4 O at 1.52–1.55 Å
O ×6 at 0.6667 0.3333 0.0351; neighbours 1 P at 1.54 Å, 3 Ca at 2.43 Å
O ×18 at 0.6509 0.1869 0.0898; neighbours 1 P at 1.54 Å, 3 Ca at 2.43–2.85 Å, 1 Cs at 3.21 Å
O ×18 at 0.5148 0.7446 0.1370; neighbours 1 P at 1.54 Å, 3 Ca at 2.30–2.42 Å
O ×18 at 0.7394 0.7222 0.1349; neighbours 1 P at 1.54 Å, 3 Ca at 2.37–2.82 Å, 1 Cs at 3.95 Å
O ×18 at 0.7004 0.8380 0.1886; neighbours 1 P at 1.54 Å, 3 Ca at 2.38–2.57 Å
O ×18 at 0.7550 0.9738 0.1309; neighbours 1 P at 1.53 Å, 3 Ca at 2.32–2.76 Å
O ×18 at 0.6037 0.6610 0.0642; neighbours 1 P at 1.55 Å, 3 Ca at 2.36–2.60 Å, 1 Cs at 3.73 Å
O ×18 at 0.8195 0.9074 0.0567; neighbours 1 P at 1.55 Å, 3 Ca at 2.29–2.41 Å
O ×18 at 0.5729 0.8878 0.0575; neighbours 1 P at 1.53 Å, 3 Ca at 2.40–2.95 Å, 1 Cs at 3.23 Å
O ×18 at 0.6434 0.7837 0.0049; neighbours 1 P at 1.52 Å, 2 Ca at 2.33–2.96 Å, 1 Cs at 2.86 Å
Volume 592.4 Å³ per formula unit, formation energy -148.73 eV per formula unit

Cs2CaP2O7
Space group Cm (No. 8), 24 atoms in the conventional cell
Cell: a = 10.248 Å, b = 5.899 Å, c = 7.363 Å, β = 118.68 °
Cs ×2 at 0.7878 0.0000 0.3341; neighbours 14 O at 3.05–3.93 Å
Cs ×2 at 0.2116 0.0000 0.6491; neighbours 15 O at 3.01–4.00 Å
Ca ×2 at 0.0024 0.0000 0.9970; neighbours 6 O at 2.30–2.45 Å
P ×2 at 0.9318 0.5000 0.2590; neighbours 4 O at 1.51–1.62 Å
P ×2 at 0.0781 0.5000 0.7444; neighbours 4 O at 1.51–1.61 Å
O ×4 at 0.9769 0.2854 0.1915; neighbours 1 P at 1.51 Å, 1 Ca at 2.30 Å, 4 Cs at 3.11–3.81 Å
O ×4 at 0.0094 0.7156 0.7744; neighbours 1 P at 1.52 Å, 1 Ca at 2.37 Å, 4 Cs at 3.01–3.93 Å
O ×2 at 0.7723 0.5000 0.2203; neighbours 1 P at 1.52 Å, 1 Ca at 2.45 Å, 4 Cs at 3.05–3.95 Å
O ×2 at 0.2455 0.5000 0.8558; neighbours 1 P at 1.51 Å, 1 Ca at 2.32 Å, 3 Cs at 3.26–3.34 Å
O ×2 at 0.0423 0.5000 0.5060; neighbours 2 P at 1.61 Å, 6 Cs at 3.31–4.00 Å
Volume 195.2 Å³ per formula unit, formation energy -34.01 eV per formula unit